## Polymorphs of Y3Ge (computed, machine-learned potential, ±7 meV/atom)

a) I4/mmm, 104.2 Å³ per formula unit, relative energy 16 meV/atom; a = 4.489 Å, c = 10.339 Å
   Y (0.500, 0.000, 0.750): 12 Y at 3.17–4.49 Å, 4 Ge at 3.42 Å
   Y (0.500, 0.500, 0.000): 4 Ge at 3.17 Å, 12 Y at 3.42–4.49 Å
   Ge (0.500, 0.500, 0.500): 12 Y at 3.17–3.42 Å
b) P6_3/mmc, 101.5 Å³ per formula unit, relative energy 0 meV/atom; a = 6.794 Å, c = 5.080 Å
   Y (0.352, 0.176, 0.750): 4 Ge at 3.14–3.40 Å, 12 Y at 3.20–4.58 Å
   Ge (0.667, 0.333, 0.250): 12 Y at 3.14–3.40 Å

---

## Crystal structure (±0.7 kcal/mol per atom)

YFeGe2O7
Space group C2/m (No. 12), 44 atoms in the conventional cell
Cell: a = 10.729 Å, b = 8.429 Å, c = 6.697 Å, β = 117.93 °
Y ×4; neighbours 8 O at 2.21–2.99 Å
Fe ×4; neighbours 6 O at 1.96–2.11 Å
Ge ×4; neighbours 4 O at 1.75–1.77 Å
Ge ×4; neighbours 4 O at 1.71–1.80 Å
O ×8; neighbours 1 Ge at 1.74 Å, 1 Fe at 1.96 Å, 1 Y at 2.21 Å
O ×4; neighbours 1 Ge at 1.76 Å, 2 Fe at 2.11 Å
O ×4; neighbours 2 Ge at 1.77–1.80 Å, 2 Y at 2.99 Å
O ×4; neighbours 1 Ge at 1.71 Å, 2 Y at 2.22 Å
O ×8; neighbours 1 Ge at 1.75 Å, 1 Fe at 1.99 Å, 1 Y at 2.42 Å
Volume 133.8 Å³ per formula unit, formation energy -613 kcal/mol

---

## Polymorphs of Y2Ge2O7 (±7 kJ/mol)

a) P4_32_12, 142.1 Å³ per formula unit, energy above the lowest 9.8 kJ/mol; a = 6.785 Å, c = 12.349 Å
   Y: 7 O at 2.21–2.54 Å
   Ge: 4 O at 1.73–1.78 Å
   O: 1 to 2 Ge at 1.73–1.78 Å, 0 to 3 Y at 2.21–2.54 Å
b) Fd-3m, 120.0 Å³ per formula unit, energy above the lowest 0.0 kJ/mol; a = 9.864 Å
   Y: 8 O at 2.14–2.44 Å
   Ge: 6 O at 1.90 Å
   O: 0 to 2 Ge at 1.90 Å, 2 to 4 Y at 2.14–2.44 Å
c) P-1, 138.2 Å³ per formula unit, energy above the lowest 32.3 kJ/mol; a = 6.740 Å, b = 6.744 Å, c = 12.244 Å, α = 91.3 °, β = 96.2 °, γ = 91.9 °
   Y: 7 to 8 O at 2.21–3.07 Å
   Ge: 4 O at 1.71–1.86 Å
   O: 1 to 2 Ge at 1.71–1.86 Å, 0 to 3 Y at 2.21–3.07 Å
d) C2/m, 153.0 Å³ per formula unit, energy above the lowest 27.1 kJ/mol; a = 6.973 Å, b = 9.101 Å, c = 4.931 Å, β = 102.0 °
   Y: 6 O at 2.23–2.30 Å
   Ge: 4 O at 1.74 Å
   O: 1 to 2 Ge at 1.74 Å, 0 to 2 Y at 2.23–2.30 Å

---

## Polymorphs of YHO2 (±7 meV/atom)

a) Pmn2_1, 45.8 Å³ per formula unit, relative energy 38 meV/atom
   Y: 6 O at 2.20–2.38 Å
   H: 1 O at 0.99 Å
   O: 1 H at 0.99 Å, 3 Y at 2.36 Å
   O: 3 Y at 2.20–2.21 Å
b) P6_3mc, 50.9 Å³ per formula unit, relative energy 97 meV/atom
   Y: 6 O at 2.21–2.35 Å
   H: 1 O at 0.99 Å
   O: 1 H at 0.99 Å, 3 Y at 2.35 Å
   O: 3 Y at 2.21 Å
c) Pnma, 47.9 Å³ per formula unit, relative energy 36 meV/atom
   Y: 6 O at 2.20–2.38 Å
   H: 1 O at 0.98 Å
   O: 1 H at 0.98 Å, 3 Y at 2.33–2.38 Å
   O: 3 Y at 2.20 Å
d) P2_1/m, 43.6 Å³ per formula unit, relative energy 0 meV/atom
   Y: 7 O at 2.26–2.43 Å
   H: 1 O at 0.96 Å
   O: 4 Y at 2.26–2.29 Å
   O: 1 H at 0.96 Å, 3 Y at 2.36–2.43 Å

---

## Polymorphs of YH3 (±0.6 kcal/mol)

a) P-3c1, 37.3 Å³ per formula unit, energy above the lowest 0.1 kcal/mol; a = 6.286 Å, c = 6.549 Å
   Y (0.662, 0.662, 0.250): 11 H at 2.12–2.50 Å
   H (0.333, 0.667, 0.184): 3 Y at 2.13 Å
   H (0.000, 0.000, 0.250): 3 Y at 2.12 Å
   H (0.353, 0.032, 0.591): 4 Y at 2.23–2.50 Å
b) P6_3/mmc, 37.6 Å³ per formula unit, energy above the lowest 0.8 kcal/mol; a = 3.638 Å, c = 6.556 Å
   Y (0.333, 0.667, 0.250): 11 H at 2.10–2.34 Å
   H (0.000, 0.000, 0.750): 3 Y at 2.10 Å
   H (0.667, 0.333, 0.093): 4 Y at 2.25–2.34 Å
c) P6_3cm, 37.3 Å³ per formula unit, energy above the lowest 0.0 kcal/mol; a = 6.284 Å, c = 6.545 Å
   Y (0.671, 0.671, 0.751): 11 H at 2.12–2.56 Å
   H (0.299, 0.299, 0.591): 4 Y at 2.24–2.56 Å
   H (0.357, 0.357, 0.909): 4 Y at 2.23–2.40 Å
   H (0.000, 0.000, 0.821): 3 Y at 2.12 Å
   H (0.333, 0.667, 0.701): 3 Y at 2.13 Å

---

## Hydrides of Y (±0.05 eV per atom of the compound)

- Y3H: H per Y 0.33, formation energy per Y -0.38 eV, formation energy per H -1.13 eV
- Y3H2: H per Y 0.67, formation energy per Y -0.76 eV, formation energy per H -1.14 eV
- YH2: H per Y 2.00, formation energy per Y -2.36 eV, formation energy per H -1.18 eV
- YH3: H per Y 3.00, formation energy per Y -2.77 eV, formation energy per H -0.92 eV

2 Y3H + H2 → 2 Y3H2: -2.31 ± 0.5 eV, or -1.16 per H
Y3H2 + 2 H2 -> 3 YH2: -4.78 ± 0.5 eV, or -1.20 per H
2 YH2 + H2 → 2 YH3: -0.82 ± 0.4 eV, or -0.41 per H

---

## Crystal structure (±0.7 kcal/mol per atom)

K2YCPO7
Space group P2_1/m (No. 11), 24 atoms in the conventional cell
Cell: a = 5.581 Å, b = 7.048 Å, c = 9.953 Å, β = 90.64 °
K ×4 at 0.7484 0.4799 0.7843; neighbours 7 O at 2.56–3.37 Å
Y ×2 at 0.2075 0.7500 0.6227; neighbours 6 O at 2.24–2.32 Å
P ×2 at 0.2900 0.2500 0.5681; neighbours 4 O at 1.53 Å
C ×2 at 0.2643 0.7500 0.8945; neighbours 3 O at 1.24–1.31 Å
O ×2 at 0.7016 0.2500 0.9819; neighbours 1 C at 1.24 Å, 2 K at 2.56 Å
O ×2 at 0.0529 0.7500 0.8381; neighbours 1 C at 1.30 Å, 1 Y at 2.32 Å, 2 K at 2.60 Å
O ×2 at 0.4415 0.7500 0.8088; neighbours 1 C at 1.31 Å, 1 Y at 2.25 Å, 2 K at 2.57 Å
O ×4 at 0.2039 0.0706 0.6401; neighbours 1 P at 1.53 Å, 1 Y at 2.27 Å, 2 K at 2.96–3.37 Å
O ×2 at 0.8125 0.7500 0.5769; neighbours 1 P at 1.55 Å, 1 Y at 2.25 Å, 2 K at 2.83 Å
O ×2 at 0.5670 0.2500 0.5623; neighbours 1 P at 1.55 Å, 1 Y at 2.24 Å, 2 K at 2.91 Å
Volume 195.7 Å³ per formula unit, formation energy -738 kcal/mol

---

## Polymorphs of KMg6Y (±5 kJ/mol)

a) P-6m2, 217.1 Å³ per formula unit, energy above the lowest 0.0 kJ/mol
   K: 12 Mg at 3.41–3.44 Å, 6 Y at 4.77 Å
   Y: 12 Mg at 3.32–3.44 Å, 6 K at 4.77 Å
   Mg: 6 Mg at 3.17–3.26 Å, 2 K at 3.41 Å, 2 Y at 3.44 Å
   Mg: 8 Mg at 3.26–3.46 Å, 2 Y at 3.32 Å, 2 K at 3.44 Å

b) Cmmm, 222.1 Å³ per formula unit, energy above the lowest 19.1 kJ/mol
   K: 12 Mg at 3.44–3.51 Å, 2 K at 4.70 Å, 4 Y at 4.85 Å
   Y: 12 Mg at 3.26–3.44 Å, 2 Y at 4.70 Å, 4 K at 4.85 Å
   Mg: 8 Mg at 3.38 Å, 2 K at 3.44 Å, 2 Y at 3.44 Å
   Mg: 6 Mg at 3.20–3.39 Å, 2 Y at 3.26 Å, 2 K at 3.50 Å
   Mg: 6 Mg at 3.20–3.38 Å, 2 Y at 3.26 Å, 2 K at 3.51 Å